# Relaxed crystal structures (calculated, machine-learned potential, ±0.7 kcal/mol per atom)

Li5Cu3Fe2O10
Space group P1 (No. 1), 20 atoms in the conventional cell
Cell: a = 4.975 Å, b = 5.262 Å, c = 7.498 Å, α = 103.73 °, β = 103.55 °, γ = 104.42 °
Li ×1 at 0.2051 0.9018 0.3994; neighbours 6 O at 2.03–2.23 Å
Li ×1 at 0.3922 0.2896 0.7885; neighbours 6 O at 2.01–2.21 Å
Li ×1 at 0.4996 0.4974 0.4986; neighbours 6 O at 1.97–2.26 Å
Li ×1 at 0.6075 0.7122 0.2133; neighbours 6 O at 2.04–2.20 Å
Li ×1 at 0.7882 0.1115 0.6066; neighbours 5 O at 2.01–2.07 Å
Fe ×1 at 0.1000 0.6985 0.6988; neighbours 6 O at 1.83–2.27 Å
Fe ×1 at 0.9054 0.3078 0.3091; neighbours 6 O at 1.78–1.96 Å
Cu ×1 at 0.0009 0.4955 0.9991; neighbours 5 O at 1.91–2.44 Å
Cu ×1 at 0.6980 0.8920 0.8988; neighbours 6 O at 1.95–2.47 Å
Cu ×1 at 0.3036 0.1158 0.1020; neighbours 5 O at 1.94–2.34 Å
O ×1 at 0.0520 0.0564 0.8422; neighbours 3 Cu at 1.95–2.44 Å, 2 Li at 2.01–2.07 Å, 1 Fe at 2.04 Å
O ×1 at 0.3376 0.6662 0.9228; neighbours 1 Fe at 1.88 Å, 2 Cu at 1.96 Å, 2 Li at 2.11–2.20 Å
O ×1 at 0.1301 0.2952 0.5268; neighbours 2 Fe at 1.78–2.27 Å, 4 Li at 1.97–2.23 Å
O ×1 at 0.2161 0.5167 0.2521; neighbours 1 Fe at 1.86 Å, 2 Cu at 1.91–2.34 Å, 3 Li at 2.08 Å
O ×1 at 0.4325 0.8837 0.6596; neighbours 1 Fe at 1.83 Å, 1 Cu at 1.95 Å, 4 Li at 2.05–2.25 Å
O ×1 at 0.5662 0.1100 0.3360; neighbours 1 Fe at 1.83 Å, 1 Cu at 1.94 Å, 4 Li at 2.07–2.26 Å
O ×1 at 0.7844 0.4865 0.7485; neighbours 1 Fe at 1.86 Å, 2 Cu at 1.92–2.36 Å, 3 Li at 2.01–2.09 Å
O ×1 at 0.8699 0.6548 0.4528; neighbours 2 Fe at 1.86–1.96 Å, 3 Li at 1.97–2.09 Å
O ×1 at 0.6677 0.3361 0.0797; neighbours 1 Fe at 1.91 Å, 3 Cu at 1.96–2.47 Å, 2 Li at 2.12–2.21 Å
O ×1 at 0.9430 0.9724 0.1655; neighbours 1 Fe at 1.91 Å, 2 Cu at 1.97 Å, 2 Li at 2.04–2.10 Å
Volume 175.5 Å³ per formula unit, formation energy -700 kcal/mol

Li5Cu5Fe2O12
Space group C2 (No. 5), 48 atoms in the conventional cell
Cell: a = 5.384 Å, b = 8.403 Å, c = 9.443 Å, β = 93.38 °
Li ×4 at 0.2560 0.9080 0.2576; neighbours 6 O at 1.99–2.20 Å
Li ×4 at 0.2348 0.0907 0.7454; neighbours 6 O at 1.96–2.22 Å
Li ×2 at 0.5000 0.4121 0.5000; neighbours 6 O at 1.98–2.34 Å
Fe ×2 at 0.5000 0.7433 0.5000; neighbours 6 O at 1.83–1.91 Å
Fe ×2 at 0.5000 0.2513 0.0000; neighbours 6 O at 1.85–2.13 Å
Cu ×2 at 0.5000 0.5847 0.0000; neighbours 6 O at 1.93–2.43 Å
Cu ×4 at 0.2505 0.7527 0.7493; neighbours 5 O at 1.93–2.43 Å
Cu ×2 at 0.5000 0.9188 0.0000; neighbours 6 O at 1.93–2.43 Å
Cu ×2 at 0.5000 0.0828 0.5000; neighbours 6 O at 1.94–2.38 Å
O ×4 at 0.8935 0.0973 0.6271; neighbours 1 Fe at 1.83 Å, 2 Cu at 1.93–2.38 Å, 3 Li at 2.07–2.11 Å
O ×4 at 0.3583 0.7520 0.1095; neighbours 3 Cu at 1.93–2.43 Å, 2 Li at 2.01 Å, 1 Fe at 2.13 Å
O ×4 at 0.3919 0.9061 0.6200; neighbours 1 Fe at 1.89 Å, 2 Cu at 1.96–1.98 Å, 3 Li at 2.15–2.34 Å
O ×4 at 0.4058 0.0964 0.1258; neighbours 1 Fe at 1.85 Å, 3 Cu at 1.99–2.43 Å, 2 Li at 2.20–2.22 Å
O ×4 at 0.3197 0.2435 0.5989; neighbours 1 Fe at 1.91 Å, 1 Cu at 1.94 Å, 3 Li at 1.96–1.99 Å
O ×4 at 0.9065 0.9067 0.1268; neighbours 1 Fe at 1.86 Å, 3 Cu at 1.97–2.43 Å, 2 Li at 2.13–2.19 Å
Volume 213.2 Å³ per formula unit, formation energy -761 kcal/mol

* * *

# Relaxed crystal structure (±0.03 eV/atom)

Li3CuFe3O8
Space group R-3m (No. 166), 45 atoms in the conventional cell
Cell: a = 5.823 Å, c = 14.374 Å
Li ×9; neighbours 6 O at 2.11–2.14 Å
Fe ×9; neighbours 6 O at 2.00–2.02 Å
Cu ×3; neighbours 6 O at 1.96 Å
O ×6; neighbours 3 Fe at 2.02 Å, 3 Li at 2.11 Å
O ×18; neighbours 1 Cu at 1.96 Å, 2 Fe at 2.00 Å, 2 Li at 2.14 Å
Volume 140.7 Å³ per formula unit, formation energy −1.579 eV/atom
Same arrangement of atoms: Li3NbV3O8, Li3CoFe3O8, Li3Co3TiO8, Li3CuCr3O8